Relaxed crystal structure (calculated, machine-learned potential, ±5 kJ/mol per atom)

CaZn3
Space group Pm-3m (No. 221), 4 atoms in the conventional cell
Cell: a = 4.317 Å
Ca ×1 at 0.0000 0.0000 0.0000; neighbours 12 Zn at 3.05 Å, 6 Ca at 4.32 Å
Zn ×3 at 0.5000 0.5000 0.0000; neighbours 4 Ca at 3.05 Å
Volume 80.4 Å³ per formula unit, formation energy -15 kJ/mol